Crystal structure (calculated, machine-learned potential, ±0.04 eV per atom)

### Li2U3P2O15
Space group I4_1/amd (No. 141), 88 atoms in the conventional cell, origin choice 2
Cell: a = 7.108 Å, c = 25.087 Å
Li ×8 at 0.0000 0.2500 0.1890; neighbours 4 O at 1.85–2.04 Å
U ×8 at 0.0000 0.2500 0.9588; neighbours 7 O at 1.80–2.53 Å
U ×4 at 0.5000 0.7500 0.8750; neighbours 6 O at 1.77–2.33 Å
P ×8 at 0.5000 0.7500 0.1633; neighbours 4 O at 1.53 Å
O ×16 at 0.2529 0.7500 0.0376; neighbours 1 U at 1.80 Å, 1 Li at 1.85 Å
O ×4 at 0.5000 0.7500 0.3750; neighbours 2 U at 2.10 Å
O ×16 at 0.8285 0.2500 0.1236; neighbours 1 P at 1.53 Å, 1 Li at 2.04 Å, 1 U at 2.33 Å
O ×16 at 0.3321 0.7500 0.2020; neighbours 1 P at 1.54 Å, 2 U at 2.37–2.53 Å
O ×8 at 0.5000 0.2500 0.1956; neighbours 1 U at 1.77 Å
Volume 316.9 Å³ per formula unit, formation energy -65.91 eV per formula unit